Crystal structures (calculated, ±0.03 eV per atom)

### NaBS4O14
Space group P2_1/c (No. 14), 80 atoms in the conventional cell
Cell: a = 10.844 Å, b = 8.500 Å, c = 12.602 Å, β = 110.12 °
Na ×4 at 0.7989 0.7676 0.4234; neighbours 7 O at 2.31–2.67 Å
B ×4 at 0.7385 0.2751 0.1665; neighbours 4 O at 1.45–1.49 Å
S ×4 at 0.9196 0.1137 0.3252; neighbours 4 O at 1.41–1.62 Å
S ×4 at 0.8814 0.0962 0.0919; neighbours 4 O at 1.40–1.62 Å
S ×4 at 0.6937 0.5821 0.1446; neighbours 4 O at 1.41–1.62 Å
S ×4 at 0.5485 0.3798 0.2325; neighbours 4 O at 1.41–1.63 Å
O ×4 at 0.0469 0.1461 0.4007; neighbours 1 S at 1.41 Å, 1 Na at 2.39 Å
O ×4 at 0.8330 0.0178 0.3588; neighbours 1 S at 1.41 Å, 1 Na at 2.35 Å
O ×4 at 0.9608 0.2253 0.0851; neighbours 1 S at 1.41 Å, 1 Na at 2.67 Å
O ×4 at 0.8671 0.9651 0.0208; neighbours 1 S at 1.40 Å, 1 Na at 2.31 Å
O ×4 at 0.7754 0.6322 0.2530; neighbours 1 S at 1.41 Å, 1 Na at 2.37 Å
O ×4 at 0.6610 0.6848 0.0511; neighbours 1 S at 1.41 Å, 1 Na at 2.58 Å
O ×4 at 0.6242 0.4185 0.3448; neighbours 1 S at 1.41 Å
O ×4 at 0.4138 0.3447 0.2016; neighbours 1 S at 1.41 Å, 1 Na at 2.39 Å
O ×4 at 0.8540 0.2672 0.2726; neighbours 1 B at 1.49 Å, 1 S at 1.52 Å
O ×4 at 0.7463 0.1506 0.0897; neighbours 1 B at 1.45 Å, 1 S at 1.53 Å
O ×4 at 0.7419 0.4268 0.1128; neighbours 1 B at 1.46 Å, 1 S at 1.52 Å
O ×4 at 0.6142 0.2520 0.1850; neighbours 1 B at 1.46 Å, 1 S at 1.53 Å
O ×4 at 0.9394 0.0248 0.2184; neighbours 2 S at 1.62 Å
O ×4 at 0.5535 0.5279 0.1517; neighbours 2 S at 1.62 Å
Volume 272.7 Å³ per formula unit, formation energy -32.53 eV per formula unit

### Sr3CuPtO6
Space group C2/c (No. 15), 44 atoms in the conventional cell
Cell: a = 9.280 Å, b = 9.673 Å, c = 6.653 Å, β = 91.84 °
Sr ×4 at 0.0000 0.1030 0.2500; neighbours 8 O at 2.44–2.81 Å
Sr ×8 at 0.1862 0.5733 0.8770; neighbours 8 O at 2.46–2.79 Å
Cu ×4 at 0.0000 0.6987 0.2500; neighbours 4 O at 1.98–2.00 Å
Pt ×4 at 0.7500 0.2500 0.5000; neighbours 6 O at 2.02 Å
O ×8 at 0.9439 0.3403 0.4627; neighbours 1 Cu at 2.00 Å, 1 Pt at 2.02 Å, 4 Sr at 2.48–2.79 Å
O ×8 at 0.6434 0.4269 0.4271; neighbours 1 Pt at 2.03 Å, 4 Sr at 2.44–2.61 Å
O ×8 at 0.7895 0.3134 0.7861; neighbours 1 Cu at 1.98 Å, 1 Pt at 2.02 Å, 4 Sr at 2.50–2.81 Å
Volume 149.2 Å³ per formula unit, formation energy -23.65 eV per formula unit

### CuInTe2
Space group P4/mmm (No. 123), 4 atoms in the conventional cell
Cell: a = 4.120 Å, c = 5.806 Å
In ×1 at 0.0000 0.0000 0.5000; neighbours 6 Te at 2.90 Å
Cu ×1 at 0.5000 0.5000 0.0000; neighbours 6 Te at 2.90 Å
Te ×1 at 0.5000 0.5000 0.5000; neighbours 2 Cu at 2.90 Å, 4 In at 2.91 Å
Te ×1 at 0.0000 0.0000 0.0000; neighbours 2 In at 2.90 Å, 4 Cu at 2.91 Å
Volume 98.6 Å³ per formula unit, formation energy -0.57 eV per formula unit
Same arrangement of atoms: ZrTiN2, CdMnO2, LiSmSe2, AgInSe2